## Crystal structures (computed, from a machine-learned potential, ±0.05 eV/atom)

CaCoTiP3O12
Space group R3c (No. 161), 108 atoms in the conventional cell
Cell: a = 8.523 Å, c = 21.526 Å
Ca ×6 at 0.3333 0.6667 0.6640; neighbours 6 O at 2.33–2.38 Å
Ti ×6 at 0.6667 0.3333 0.4805; neighbours 6 O at 1.87–2.03 Å
Co ×6 at 0.0000 0.0000 0.3522; neighbours 6 O at 1.90–2.04 Å
P ×18 at 0.0418 0.3763 0.4175; neighbours 4 O at 1.51–1.55 Å
O ×18 at 0.8666 0.5229 0.6428; neighbours 1 P at 1.51 Å, 1 Co at 1.90 Å
O ×18 at 0.8547 0.3625 0.4168; neighbours 1 P at 1.54 Å, 1 Ti at 2.03 Å, 1 Ca at 2.38 Å
O ×18 at 0.0189 0.1879 0.4153; neighbours 1 P at 1.52 Å, 1 Co at 2.04 Å, 1 Ca at 2.33 Å
O ×18 at 0.4725 0.3190 0.5254; neighbours 1 P at 1.55 Å, 1 Ti at 1.87 Å
Volume 225.7 Å³ per formula unit, formation energy -2.641 eV/atom

SmCoGa
Space group Pnma (No. 62), 12 atoms in the conventional cell
Cell: a = 7.905 Å, b = 4.165 Å, c = 7.640 Å
Sm ×4 at 0.2137 0.2500 0.4260; neighbours 4 Co at 2.64–3.04 Å, 6 Ga at 3.07–3.30 Å, 10 Sm at 4.13–4.78 Å
Ga ×4 at 0.5003 0.2500 0.7306; neighbours 3 Co at 2.38–2.42 Å, 6 Sm at 3.07–3.30 Å
Co ×4 at 0.5479 0.2500 0.4228; neighbours 3 Ga at 2.38–2.42 Å, 2 Co at 2.51 Å, 4 Sm at 2.64–3.04 Å
Volume 62.9 Å³ per formula unit, formation energy -0.306 eV/atom

Sr3V2O7
Space group I4/mmm (No. 139), 24 atoms in the conventional cell
Cell: a = 3.816 Å, c = 20.139 Å
Sr ×4 at 0.5000 0.5000 0.1843; neighbours 9 O at 2.48–2.70 Å
Sr ×2 at 0.5000 0.5000 0.0000; neighbours 12 O at 2.70 Å
V ×4 at 0.5000 0.5000 0.4042; neighbours 6 O at 1.91–1.95 Å
O ×8 at 0.5000 0.0000 0.4049; neighbours 2 V at 1.91 Å, 4 Sr at 2.62–2.70 Å
O ×4 at 0.5000 0.5000 0.3074; neighbours 1 V at 1.95 Å, 5 Sr at 2.48–2.70 Å
O ×2 at 0.0000 0.0000 0.0000; neighbours 2 V at 1.93 Å, 4 Sr at 2.70 Å
Volume 146.6 Å³ per formula unit, formation energy -3.024 eV/atom

NaMg6LaO8
Space group P4mm (No. 99), 16 atoms in the conventional cell
Cell: a = 4.254 Å, c = 10.022 Å
Na ×1 at 0.5000 0.5000 0.0660; neighbours 5 O at 2.13–2.21 Å
La ×1 at 0.0000 0.0000 0.9796; neighbours 6 O at 2.26–2.99 Å
Mg ×1 at 0.0000 0.0000 0.4758; neighbours 6 O at 1.99–2.43 Å
Mg ×1 at 0.5000 0.5000 0.4827; neighbours 6 O at 1.97–2.25 Å
Mg ×2 at 0.5000 0.0000 0.6898; neighbours 5 O at 1.97–2.15 Å
Mg ×2 at 0.5000 0.0000 0.2648; neighbours 6 O at 2.09–2.29 Å
O ×1 at 0.0000 0.0000 0.7180; neighbours 5 Mg at 2.15–2.43 Å, 1 La at 2.62 Å
O ×1 at 0.0000 0.0000 0.2775; neighbours 5 Mg at 1.99–2.13 Å, 1 La at 2.99 Å
O ×1 at 0.5000 0.5000 0.7068; neighbours 5 Mg at 2.13–2.25 Å
O ×1 at 0.5000 0.5000 0.2862; neighbours 5 Mg at 1.97–2.14 Å, 1 Na at 2.21 Å
O ×2 at 0.5000 0.0000 0.0561; neighbours 1 Mg at 2.09 Å, 2 Na at 2.13 Å, 2 La at 2.26 Å
O ×2 at 0.5000 0.0000 0.4930; neighbours 6 Mg at 1.97–2.29 Å
Volume 181.4 Å³ per formula unit, formation energy -2.907 eV/atom

PrAgAu2
Space group Fm-3m (No. 225), 16 atoms in the conventional cell
Cell: a = 6.954 Å
Pr ×4 at 0.5000 0.0000 0.0000; neighbours 8 Au at 3.01 Å, 6 Ag at 3.48 Å, 12 Pr at 4.92 Å
Ag ×4 at 0.0000 0.0000 0.0000; neighbours 8 Au at 3.01 Å, 6 Pr at 3.48 Å
Au ×8 at 0.7500 0.2500 0.7500; neighbours 4 Ag at 3.01 Å, 4 Pr at 3.01 Å
Volume 84.1 Å³ per formula unit, formation energy -0.517 eV/atom

La3Co29B10Si4
Space group P4/nmm (No. 129), 92 atoms in the conventional cell, origin choice 2
Cell: a = 11.204 Å, c = 7.859 Å
La ×4 at 0.5000 0.5000 0.0000; neighbours 16 Co at 2.94–3.33 Å, 4 Si at 3.22 Å, 4 B at 3.47 Å
La ×2 at 0.2500 0.7500 0.5000; neighbours 16 Co at 2.97–3.29 Å, 4 Si at 3.25 Å, 4 B at 3.33 Å
Co ×16 at 0.0748 0.5878 0.3371; neighbours 3 B at 2.06–2.11 Å, 1 Si at 2.35 Å, 7 Co at 2.50–2.68 Å, 2 La at 2.95–2.97 Å
Co ×8 at 0.8593 0.8593 0.3008; neighbours 4 B at 2.06–2.11 Å, 9 Co at 2.45–2.55 Å, 1 La at 3.25 Å
Co ×8 at 0.8640 0.8640 0.7460; neighbours 2 B at 2.14 Å, 9 Co at 2.47–2.68 Å, 2 Si at 2.71 Å, 1 La at 2.94 Å
Co ×8 at 0.7500 0.9136 0.0266; neighbours 3 B at 2.06–2.11 Å, 1 Si at 2.36 Å, 7 Co at 2.55–2.62 Å, 2 La at 2.97 Å
Co ×8 at 0.7500 0.9755 0.5251; neighbours 3 B at 2.10–2.13 Å, 9 Co at 2.49–2.59 Å, 1 Si at 2.58 Å, 1 La at 3.08 Å
Co ×8 at 0.7500 0.3602 0.1116; neighbours 1 B at 1.91 Å, 3 Si at 2.39–2.42 Å, 6 Co at 2.47–2.64 Å, 3 La at 3.29–3.33 Å
Co ×2 at 0.7500 0.7500 0.5313; neighbours 12 Co at 2.47–2.53 Å
Si ×8 at 0.7500 0.4300 0.8244; neighbours 9 Co at 2.35–2.71 Å, 3 La at 3.22–3.25 Å
B ×8 at 0.9361 0.9361 0.5161; neighbours 8 Co at 2.06–2.14 Å
B ×8 at 0.7500 0.0049 0.2611; neighbours 7 Co at 1.91–2.11 Å, 3 La at 3.33–3.47 Å
B ×2 at 0.7500 0.7500 0.8935; neighbours 1 B at 1.99 Å, 8 Co at 2.11–2.15 Å
B ×2 at 0.7500 0.7500 0.1470; neighbours 1 B at 1.99 Å, 8 Co at 2.06–2.11 Å
Volume 493.3 Å³ per formula unit, formation energy -0.350 eV/atom

ErScGe
Space group Amm2 (No. 38), 36 atoms in the conventional cell
Cell: a = 6.146 Å, b = 14.486 Å, c = 9.047 Å
Er ×4 at 0.0000 0.8625 0.8379; neighbours 5 Ge at 2.82–3.24 Å, 6 Sc at 3.08–3.65 Å, 6 Er at 3.75–4.68 Å
Er ×2 at 0.0000 0.0000 0.3059; neighbours 5 Ge at 2.82–3.21 Å, 6 Sc at 2.83–3.26 Å, 6 Er at 3.93–4.68 Å
Er ×4 at 0.5000 0.1289 0.1314; neighbours 5 Ge at 2.79–3.21 Å, 6 Sc at 3.17–3.70 Å, 6 Er at 3.74–4.06 Å
Er ×2 at 0.5000 0.0000 0.7511; neighbours 7 Ge at 2.96–3.30 Å, 4 Sc at 3.57 Å, 6 Er at 3.75–3.92 Å
Sc ×8 at 0.2495 0.8426 0.5003; neighbours 4 Ge at 2.87–3.16 Å, 4 Sc at 3.07–3.35 Å, 6 Er at 3.26–3.70 Å
Sc ×4 at 0.0000 0.6767 0.6723; neighbours 5 Er at 2.83–3.17 Å, 2 Ge at 3.17 Å, 4 Sc at 3.25–3.35 Å
Ge ×4 at 0.2045 0.0000 0.0202; neighbours 1 Ge at 2.51 Å, 6 Er at 2.79–3.04 Å, 2 Sc at 3.17 Å
Ge ×2 at 0.0000 0.0000 0.6173; neighbours 5 Er at 2.82–3.30 Å, 4 Sc at 2.94 Å
Ge ×4 at 0.5000 0.7974 0.7965; neighbours 5 Er at 2.86–3.24 Å, 4 Sc at 3.14 Å
Ge ×2 at 0.5000 0.0000 0.4084; neighbours 4 Sc at 2.87 Å, 5 Er at 3.10–3.21 Å
Volume 67.1 Å³ per formula unit, formation energy -0.586 eV/atom

Mg6CdCrO8
Space group P4/mmm (No. 123), 16 atoms in the conventional cell
Cell: a = 4.332 Å, c = 8.480 Å
Mg ×1 at 0.0000 0.0000 0.5000; neighbours 6 O at 2.11–2.17 Å
Mg ×1 at 0.5000 0.5000 0.5000; neighbours 6 O at 1.99–2.17 Å
Mg ×4 at 0.0000 0.5000 0.2548; neighbours 6 O at 2.08–2.17 Å
Cr ×1 at 0.0000 0.0000 0.0000; neighbours 6 O at 2.13–2.17 Å
Cd ×1 at 0.5000 0.5000 0.0000; neighbours 6 O at 2.17–2.25 Å
O ×2 at 0.0000 0.0000 0.2507; neighbours 5 Mg at 2.11–2.17 Å, 1 Cr at 2.13 Å
O ×2 at 0.5000 0.5000 0.2657; neighbours 5 Mg at 1.99–2.17 Å, 1 Cd at 2.25 Å
O ×2 at 0.0000 0.5000 0.0000; neighbours 2 Mg at 2.16 Å, 2 Cd at 2.17 Å, 2 Cr at 2.17 Å
O ×2 at 0.0000 0.5000 0.5000; neighbours 6 Mg at 2.08–2.17 Å
Volume 159.1 Å³ per formula unit, formation energy -2.640 eV/atom


## Crystal structures (±0.05 eV per atom)

### LiFeVP4O14
Space group P1 (No. 1), 63 atoms in the conventional cell
Cell: a = 7.071 Å, b = 7.915 Å, c = 13.459 Å, α = 90.14 °, β = 97.44 °, γ = 90.24 °
Li: neighbours 4 O at 1.92–2.12 Å
V: neighbours 6 O at 1.84–1.99 Å
Fe: neighbours 6 O at 1.94–2.09 Å
P: neighbours 4 O at 1.48–1.62 Å
O: neighbours 1 to 2 P at 1.48–1.62 Å, 0 to 1 Fe at 1.94–2.09 Å, 0 to 1 Li at 1.92–2.12 Å, 0 to 1 V at 1.84–1.99 Å
Volume 249.0 Å³ per formula unit, formation energy -50.99 eV per formula unit

### NaSm2IrO6
Space group P2_1/c (No. 14), 20 atoms in the conventional cell
Cell: a = 5.431 Å, b = 5.870 Å, c = 9.402 Å, β = 123.96 °
Na ×2 at 0.0000 0.5000 0.5000
Sm ×4 at 0.7775 0.0762 0.2539
Ir ×2 at 0.5000 0.5000 0.0000
O ×4 at 0.7340 0.7156 0.5726
O ×4 at 0.6045 0.0555 0.7333
O ×4 at 0.8543 0.3271 0.0546
Volume 124.3 Å³ per formula unit, formation energy -24.92 eV per formula unit

### CaMn2O4
Space group P-1 (No. 2), 28 atoms in the conventional cell
Cell: a = 5.039 Å, b = 6.075 Å, c = 11.024 Å, α = 90.35 °, β = 90.15 °, γ = 93.10 °
Ca ×2 at 0.1317 0.7773 0.7507
Ca ×2 at 0.4882 0.7072 0.2483
Mn ×2 at 0.4984 0.2458 0.4872
Mn ×2 at 0.4963 0.2439 0.0137
Mn ×1 at 0.0000 0.5000 0.5000
Mn ×1 at 0.0000 0.0000 0.0000
Mn ×1 at 0.0000 0.0000 0.5000
Mn ×1 at 0.0000 0.5000 0.0000
O ×2 at 0.1728 0.2230 0.4009
O ×2 at 0.1761 0.2874 0.0987
O ×2 at 0.8040 0.2786 0.5903
O ×2 at 0.8014 0.2175 0.9122
O ×2 at 0.3152 0.5304 0.6084
O ×2 at 0.3094 0.0369 0.8980
O ×2 at 0.6809 0.9660 0.3981
O ×2 at 0.6867 0.4693 0.1055
Volume 84.2 Å³ per formula unit, formation energy -17.01 eV per formula unit

### Li3Ti2P3O12
Space group P1 (No. 1), 40 atoms in the conventional cell
Cell: a = 8.321 Å, b = 8.346 Å, c = 8.994 Å, α = 90.02 °, β = 117.54 °, γ = 119.71 °
Li ×1 at 0.1995 0.4392 0.3609
Li ×1 at 0.6036 0.9321 0.8630
Li ×1 at 0.1880 0.2678 0.8622
Li ×1 at 0.8082 0.7285 0.1402
Li ×1 at 0.4026 0.0718 0.1384
Li ×1 at 0.9373 0.6699 0.8629
Ti ×1 at 0.7126 0.8548 0.5644
Ti ×1 at 0.3058 0.6525 0.9561
Ti ×1 at 0.6987 0.3442 0.0441
Ti ×1 at 0.2983 0.1443 0.4372
P ×1 at 0.5042 0.5463 0.7514
P ×1 at 0.2025 0.7465 0.2501
P ×1 at 0.7912 0.0389 0.2495
P ×1 at 0.2119 0.9605 0.7564
P ×1 at 0.7893 0.2541 0.7469
P ×1 at 0.4984 0.4552 0.2444
O ×1 at 0.6519 0.8508 0.0955
O ×1 at 0.3196 0.4704 0.0906
O ×1 at 0.3902 0.4031 0.5774
O ×1 at 0.6129 0.7529 0.7370
O ×1 at 0.0243 0.1505 0.2881
O ×1 at 0.2460 0.7896 0.0993
O ×1 at 0.4034 0.7921 0.4181
O ×1 at 0.3390 0.5060 0.8021
O ×1 at 0.0277 0.5302 0.1999
O ×1 at 0.7886 0.9875 0.4099
O ×1 at 0.1184 0.8686 0.2663
O ×1 at 0.6927 0.1571 0.1907
O ×1 at 0.3080 0.8376 0.8162
O ×1 at 0.8732 0.1304 0.7362
O ×1 at 0.2050 0.0056 0.5934
O ×1 at 0.9700 0.4687 0.8109
O ×1 at 0.6642 0.4893 0.1933
O ×1 at 0.5914 0.2050 0.5709
O ×1 at 0.7162 0.2040 0.8814
O ×1 at 0.9861 0.8533 0.7336
O ×1 at 0.3850 0.2487 0.2547
O ×1 at 0.6013 0.6013 0.4111
O ×1 at 0.6954 0.5417 0.9012
O ×1 at 0.3563 0.1498 0.9100
Volume 229.6 Å³ per formula unit, formation energy -55.83 eV per formula unit

### DyCoB4
Space group Pbam (No. 55), 24 atoms in the conventional cell
Cell: a = 5.881 Å, b = 11.391 Å, c = 3.366 Å
Dy ×4 at 0.8723 0.1500 0.5000
Co ×4 at 0.8655 0.4108 0.5000
B ×4 at 0.6116 0.0462 0.0000
B ×4 at 0.6389 0.4674 0.0000
B ×4 at 0.5225 0.1906 0.0000
B ×4 at 0.7167 0.3156 0.0000
Volume 56.4 Å³ per formula unit, formation energy -3.79 eV per formula unit

### In4Te3
Space group Pnnm (No. 58), 28 atoms in the conventional cell
Cell: a = 12.699 Å, b = 15.828 Å, c = 4.371 Å
In ×4 at 0.6531 0.2838 0.0000
In ×4 at 0.4719 0.1851 0.0000
In ×4 at 0.6040 0.5705 0.0000
In ×4 at 0.3534 0.0390 0.0000
Te ×4 at 0.3524 0.9259 0.5000
Te ×4 at 0.8608 0.2234 0.0000
Te ×4 at 0.1385 0.0981 0.0000
Volume 219.7 Å³ per formula unit, formation energy -2.44 eV per formula unit

### Cs2NaFeF6
Space group R-3m (No. 166), 60 atoms in the conventional cell
Cell: a = 6.209 Å, c = 30.221 Å
Cs ×6 at 0.3333 0.6667 0.7944
Cs ×6 at 0.3333 0.6667 0.9486
Na ×6 at 0.6667 0.3333 0.7365
Fe ×3 at 0.0000 0.0000 0.0000
Fe ×3 at 0.6667 0.3333 0.8333
F ×18 at 0.8104 0.1896 0.7949
F ×18 at 0.8518 0.1482 0.9634
Volume 168.2 Å³ per formula unit, formation energy -29.52 eV per formula unit

### Mg6NiFeO8
Space group P4/mmm (No. 123), 16 atoms in the conventional cell
Cell: a = 4.195 Å, c = 8.410 Å
Mg ×1 at 0.5000 0.5000 0.5000
Mg ×1 at 0.0000 0.0000 0.5000
Mg ×4 at 0.0000 0.5000 0.7503
Fe ×1 at 0.5000 0.5000 0.0000
Ni ×1 at 0.0000 0.0000 0.0000
O ×2 at 0.5000 0.5000 0.7452
O ×2 at 0.0000 0.0000 0.7508
O ×2 at 0.0000 0.5000 0.0000
O ×2 at 0.0000 0.5000 0.5000
Volume 148.0 Å³ per formula unit, formation energy -42.75 eV per formula unit